Crystal structure (calculated, from a machine-learned potential, ±0.03 eV per atom)

### V3O7
Space group P-1 (No. 2), 60 atoms in the conventional cell
Cell: a = 9.550 Å, b = 10.020 Å, c = 10.152 Å, α = 61.76 °, β = 84.90 °, γ = 81.29 °
V ×2 at 0.6449 0.6664 0.0877; neighbours 5 O at 1.58–2.02 Å
V ×2 at 0.2910 0.6671 0.1364; neighbours 5 O at 1.57–1.96 Å
V ×2 at 0.9338 0.6712 0.1693; neighbours 5 O at 1.57–1.96 Å
V ×2 at 0.8547 0.1685 0.1570; neighbours 5 O at 1.57–1.94 Å
V ×2 at 0.2110 0.1492 0.1875; neighbours 5 O at 1.56–1.94 Å
V ×2 at 0.5635 0.1001 0.2380; neighbours 5 O at 1.58–2.04 Å
V ×2 at 0.0937 0.8502 0.3321; neighbours 5 O at 1.57–1.99 Å
V ×2 at 0.7468 0.8035 0.3315; neighbours 5 O at 1.56–1.92 Å
V ×2 at 0.6000 0.2241 0.6783; neighbours 5 O at 1.57–1.99 Å
O ×2 at 0.1002 0.7381 0.0543; neighbours 3 V at 1.89–1.96 Å
O ×2 at 0.8437 0.6937 0.0028; neighbours 3 V at 1.87–2.02 Å
O ×2 at 0.4607 0.7231 0.1696; neighbours 3 V at 1.88–2.00 Å
O ×2 at 0.7375 0.6826 0.2415; neighbours 3 V at 1.84–1.96 Å
O ×2 at 0.6207 0.5035 0.1132; neighbours 1 V at 1.58 Å
O ×2 at 0.3155 0.4904 0.1922; neighbours 1 V at 1.57 Å
O ×2 at 0.6697 0.2338 0.0671; neighbours 3 V at 1.85–1.94 Å
O ×2 at 0.9906 0.5017 0.2793; neighbours 1 V at 1.57 Å
O ×2 at 0.8599 0.2870 0.2154; neighbours 1 V at 1.57 Å
O ×2 at 0.3954 0.1667 0.1111; neighbours 3 V at 1.86–1.98 Å
O ×2 at 0.1864 0.2214 0.2958; neighbours 1 V at 1.56 Å
O ×2 at 0.0391 0.0656 0.1925; neighbours 3 V at 1.87–1.96 Å
O ×2 at 0.5097 0.1514 0.3607; neighbours 1 V at 1.58 Å
O ×2 at 0.5674 0.3544 0.5149; neighbours 1 V at 1.57 Å
O ×2 at 0.7670 0.0039 0.2966; neighbours 3 V at 1.85–2.04 Å
O ×2 at 0.2492 0.3078 0.4966; neighbours 1 V at 1.56 Å
O ×2 at 0.5553 0.8865 0.2829; neighbours 3 V at 1.89–1.98 Å
O ×2 at 0.2728 0.9375 0.3132; neighbours 3 V at 1.84–1.99 Å
O ×2 at 0.9561 0.2000 0.5008; neighbours 1 V at 1.57 Å
O ×2 at 0.9375 0.7991 0.2538; neighbours 3 V at 1.86–1.99 Å
O ×2 at 0.7742 0.2935 0.7080; neighbours 3 V at 1.84–1.99 Å
Volume 141.0 Å³ per formula unit, formation energy -22.95 eV per formula unit